Relaxed crystal structures (calculated, ±3 kJ/mol per atom)

### LiCr2P3O10
Space group P2_1/m (No. 11), 32 atoms in the conventional cell
Cell: a = 4.638 Å, b = 8.473 Å, c = 9.296 Å, β = 101.57 °
Li ×2 at 0.5000 0.0000 0.5000; neighbours 4 O at 1.92–2.17 Å
Cr ×4 at 0.5383 0.9352 0.8323; neighbours 6 O at 2.02–2.48 Å
P ×2 at 0.8295 0.7500 0.3236; neighbours 4 O at 1.50–1.58 Å
P ×2 at 0.0308 0.2500 0.3657; neighbours 4 O at 1.50–1.64 Å
P ×2 at 0.9144 0.2500 0.9535; neighbours 4 O at 1.51–1.60 Å
O ×4 at 0.6545 0.8992 0.3145; neighbours 1 P at 1.50 Å, 1 Cr at 2.03 Å, 1 Li at 2.17 Å
O ×2 at 0.7274 0.2500 0.2633; neighbours 1 P at 1.53 Å, 2 Cr at 2.08 Å
O ×4 at 0.7467 0.3987 0.9706; neighbours 1 P at 1.51 Å, 2 Cr at 2.02–2.48 Å
O ×2 at 0.7803 0.7500 0.9474; neighbours 1 P at 1.53 Å, 2 Cr at 2.09 Å
O ×2 at 0.0632 0.7500 0.4734; neighbours 2 P at 1.58–1.64 Å
O ×4 at 0.7992 0.8989 0.6438; neighbours 1 P at 1.50 Å, 1 Li at 1.92 Å, 1 Cr at 2.34 Å
O ×2 at 0.0421 0.7500 0.2132; neighbours 2 P at 1.56–1.60 Å
Volume 178.9 Å³ per formula unit, formation energy -3752 kJ/mol

### LiCrP2O7
Space group Cc (No. 9), 44 atoms in the conventional cell
Cell: a = 14.212 Å, b = 4.631 Å, c = 8.391 Å, β = 103.32 °
Li ×4 at 0.2104 0.6543 0.0317; neighbours 4 O at 1.85–2.18 Å
Cr ×4 at 0.4947 0.8952 0.4547; neighbours 5 O at 1.88–2.04 Å
P ×4 at 0.3926 0.6086 0.7206; neighbours 4 O at 1.46–1.72 Å
P ×4 at 0.1033 0.8925 0.2976; neighbours 4 O at 1.46–1.70 Å
O ×4 at 0.4008 0.1622 0.3524; neighbours 1 P at 1.52 Å, 1 Cr at 1.88 Å
O ×4 at 0.4986 0.5780 0.2885; neighbours 2 P at 1.70 Å, 1 Cr at 2.04 Å
O ×4 at 0.3145 0.3977 0.7085; neighbours 1 P at 1.46 Å, 1 Li at 1.85 Å
O ×4 at 0.4029 0.2644 0.0598; neighbours 1 P at 1.51 Å, 1 Cr at 1.88 Å
O ×4 at 0.0966 0.6402 0.4124; neighbours 1 P at 1.53 Å, 1 Cr at 1.94 Å, 1 Li at 2.18 Å
O ×4 at 0.0942 0.2170 0.6233; neighbours 1 P at 1.52 Å, 1 Cr at 1.94 Å, 1 Li at 2.06 Å
O ×4 at 0.1819 0.0975 0.3543; neighbours 1 P at 1.46 Å, 1 Li at 1.85 Å
Volume 134.3 Å³ per formula unit, formation energy -2522 kJ/mol

### LiCrP2O7
Space group P-1 (No. 2), 22 atoms in the conventional cell
Cell: a = 6.238 Å, b = 6.238 Å, c = 6.675 Å, α = 84.72 °, β = 66.71 °, γ = 81.71 °
Li ×2 at 0.7069 0.0087 0.8274; neighbours 4 O at 1.89–2.07 Å
Cr ×2 at 0.0906 0.6427 0.7842; neighbours 6 O at 1.94–2.06 Å
P ×2 at 0.3495 0.3965 0.3473; neighbours 4 O at 1.50–1.60 Å
P ×2 at 0.2172 0.1291 0.7645; neighbours 4 O at 1.48–1.57 Å
O ×2 at 0.2209 0.5997 0.4707; neighbours 1 P at 1.52 Å, 1 Cr at 1.95 Å
O ×2 at 0.6126 0.9579 0.1365; neighbours 1 P at 1.48 Å, 2 Li at 1.89–1.92 Å
O ×2 at 0.9341 0.0360 0.2500; neighbours 1 P at 1.53 Å, 1 Cr at 1.99 Å, 1 Li at 2.07 Å
O ×2 at 0.3615 0.2102 0.5249; neighbours 2 P at 1.57–1.60 Å
O ×2 at 0.2217 0.3127 0.2251; neighbours 1 P at 1.51 Å, 1 Cr at 1.95 Å, 1 Li at 2.02 Å
O ×2 at 0.0503 0.3308 0.8812; neighbours 1 P at 1.56 Å, 2 Cr at 2.01–2.06 Å
O ×2 at 0.6019 0.4149 0.2023; neighbours 1 P at 1.50 Å, 1 Cr at 1.94 Å
Volume 118.0 Å³ per formula unit, formation energy -2701 kJ/mol